Crystal structures (calculated, machine-learned potential, ±0.05 eV per atom)

### Sr2MnNbO6
Space group P2_1/m (No. 11), 40 atoms in the conventional cell
Cell: a = 5.627 Å, b = 7.819 Å, c = 11.211 Å, β = 90.03 °
Sr ×4; neighbours 12 O at 2.55–3.13 Å
Sr ×4; neighbours 12 O at 2.58–3.12 Å
Mn ×2; neighbours 6 O at 1.92–2.19 Å
Mn ×2; neighbours 6 O at 1.91–2.16 Å
Nb ×2; neighbours 6 O at 1.91–2.05 Å
Nb ×2; neighbours 6 O at 1.90–2.06 Å
O ×4; neighbours 1 Mn at 1.93 Å, 1 Nb at 1.98 Å, 4 Sr at 2.78–2.85 Å
O ×4; neighbours 1 Mn at 1.93 Å, 1 Nb at 1.98 Å, 4 Sr at 2.77–2.86 Å
O ×2; neighbours 1 Nb at 1.91 Å, 1 Mn at 2.19 Å, 4 Sr at 2.57–3.00 Å
O ×2; neighbours 1 Mn at 1.93 Å, 1 Nb at 2.05 Å, 4 Sr at 2.67–2.87 Å
O ×2; neighbours 1 Mn at 1.91 Å, 1 Nb at 2.02 Å, 4 Sr at 2.67–2.93 Å
O ×2; neighbours 1 Nb at 1.90 Å, 1 Mn at 2.13 Å, 4 Sr at 2.55–3.12 Å
O ×2; neighbours 1 Nb at 1.91 Å, 1 Mn at 2.13 Å, 4 Sr at 2.64–2.88 Å
O ×2; neighbours 1 Mn at 1.92 Å, 1 Nb at 2.01 Å, 4 Sr at 2.55–3.13 Å
O ×2; neighbours 1 Mn at 1.94 Å, 1 Nb at 2.06 Å, 4 Sr at 2.58–3.04 Å
O ×2; neighbours 1 Nb at 1.92 Å, 1 Mn at 2.16 Å, 4 Sr at 2.66–2.87 Å
Volume 123.3 Å³ per formula unit, formation energy -29.93 eV per formula unit

### MnTaNbO6
Space group P2_12_12 (No. 18), 36 atoms in the conventional cell
Cell: a = 5.074 Å, b = 14.386 Å, c = 5.753 Å
Ta ×4; neighbours 6 O at 1.81–2.25 Å
Mn ×2; neighbours 6 O at 2.15–2.18 Å
Mn ×2; neighbours 6 O at 2.13–2.22 Å
Nb ×4; neighbours 6 O at 1.79–2.30 Å
O ×4; neighbours 2 Nb at 1.96–2.08 Å, 1 Ta at 2.25 Å
O ×4; neighbours 2 Ta at 1.96–2.05 Å, 1 Nb at 2.30 Å
O ×4; neighbours 1 Nb at 1.79 Å, 2 Mn at 2.15–2.22 Å
O ×4; neighbours 1 Ta at 1.81 Å, 2 Mn at 2.15–2.18 Å
O ×4; neighbours 1 Nb at 1.92 Å, 1 Ta at 2.06 Å, 1 Mn at 2.16 Å
O ×4; neighbours 1 Ta at 1.93 Å, 1 Nb at 2.06 Å, 1 Mn at 2.13 Å
Volume 105.0 Å³ per formula unit, formation energy -25.55 eV per formula unit

### ZnMn3Nb2O9
Space group P3c1 (No. 158), 30 atoms in the conventional cell
Cell: a = 5.266 Å, c = 14.254 Å
Mn ×2; neighbours 6 O at 2.08–2.31 Å
Mn ×2; neighbours 6 O at 2.12–2.24 Å
Mn ×2; neighbours 6 O at 2.14–2.22 Å
Nb ×2; neighbours 6 O at 1.89–2.14 Å
Nb ×2; neighbours 6 O at 1.89–2.14 Å
Zn ×2; neighbours 3 O at 1.99 Å
O ×6; neighbours 1 Nb at 1.89 Å, 3 Mn at 2.14–2.31 Å
O ×6; neighbours 1 Nb at 1.89 Å, 2 Mn at 2.12–2.22 Å
O ×6; neighbours 1 Zn at 1.99 Å, 1 Mn at 2.08 Å, 2 Nb at 2.14 Å
Volume 171.2 Å³ per formula unit, formation energy -36.81 eV per formula unit

### NbMnP
Space group Pnma (No. 62), 12 atoms in the conventional cell
Cell: a = 6.223 Å, b = 3.505 Å, c = 7.263 Å
Mn ×4; neighbours 4 P at 2.31–2.38 Å, 4 Mn at 2.61–3.51 Å, 6 Nb at 2.81–2.96 Å
Nb ×4; neighbours 5 P at 2.57–2.63 Å, 6 Mn at 2.81–2.96 Å, 6 Nb at 3.06–3.51 Å
P ×4; neighbours 4 Mn at 2.31–2.38 Å, 5 Nb at 2.57–2.63 Å
Volume 39.6 Å³ per formula unit, formation energy -2.66 eV per formula unit

### Nb2MnRu
Space group Immm (No. 71), 8 atoms in the conventional cell
Cell: a = 3.211 Å, b = 4.399 Å, c = 8.826 Å
Mn ×2; neighbours 4 Ru at 2.72 Å, 8 Nb at 2.78–3.07 Å, 2 Mn at 3.21 Å
Nb ×4; neighbours 4 Ru at 2.68–3.16 Å, 6 Nb at 2.73–3.21 Å, 4 Mn at 2.78–3.07 Å
Ru ×2; neighbours 8 Nb at 2.68–3.16 Å, 4 Mn at 2.72 Å, 2 Ru at 3.21 Å
Volume 62.3 Å³ per formula unit, formation energy -0.40 eV per formula unit

### NbMnRu2
Space group Fm-3m (No. 225), 16 atoms in the conventional cell
Cell: a = 6.170 Å
Mn ×4; neighbours 8 Ru at 2.67 Å, 6 Nb at 3.09 Å
Nb ×4; neighbours 8 Ru at 2.67 Å, 6 Mn at 3.09 Å
Ru ×8; neighbours 4 Nb at 2.67 Å, 4 Mn at 2.67 Å, 6 Ru at 3.09 Å
Volume 58.7 Å³ per formula unit, formation energy -1.04 eV per formula unit